Median bond lengths in relaxed crystals (calculated)

bond      neighbours  average length, median (Å)  average length, middle 80% (Å)  crystals  example
Tm(II)–I  6           3.12                        3.11–3.14                       6         RbTmI3

* * *

bond,neighbours,"average length, median (Å)","average length, middle 80% (Å)",crystals,example
V–Br,6,2.62,2.54–2.63,8,RbVBr3

* * *

- V–I: neighbours 6, average length, median 2.83 Å, average length, middle 80% 2.78–2.84 Å, crystals 5, example VI3

* * *

| bond | neighbours | average length, median (Å) | average length, middle 80% (Å) | crystals | example |
| --- | --- | --- | --- | --- | --- |
| Yb(II)–Br | 6 | 2.90 | 2.84–2.91 | 4 | YbBr2 |